## Relaxed crystal structures (calculated, machine-learned potential, ±0.03 eV/atom)

### Li2MnF5
Space group P2_12_12_1 (No. 19), 32 atoms in the conventional cell
Cell: a = 5.184 Å, b = 8.553 Å, c = 9.012 Å
Li ×4; neighbours 4 F at 1.87–1.99 Å
Li ×4; neighbours 4 F at 1.83–1.90 Å
Mn ×4; neighbours 5 F at 1.80–1.99 Å
F ×4; neighbours 1 Mn at 1.84 Å, 2 Li at 1.91–1.99 Å
F ×4; neighbours 2 Li at 1.84–1.87 Å, 1 Mn at 1.99 Å
F ×4; neighbours 1 Mn at 1.80 Å, 1 Li at 1.83 Å
F ×4; neighbours 1 Li at 1.83 Å, 1 Mn at 1.83 Å
F ×4; neighbours 1 Mn at 1.87 Å, 2 Li at 1.90–1.93 Å
Volume 99.9 Å³ per formula unit, formation energy -2.924 eV/atom

---

### LiMn2F5
Space group P2_1/c (No. 14), 32 atoms in the conventional cell
Cell: a = 8.960 Å, b = 6.832 Å, c = 6.164 Å, β = 91.20 °
Li ×4; neighbours 5 F at 1.86–2.31 Å
Mn ×4; neighbours 7 F at 2.08–2.22 Å
Mn ×4; neighbours 7 F at 2.11–2.36 Å
F ×4; neighbours 2 Li at 1.86–2.31 Å, 2 Mn at 2.12–2.17 Å
F ×4; neighbours 2 Li at 1.94–1.97 Å, 2 Mn at 2.08–2.22 Å
F ×4; neighbours 1 Li at 1.93 Å, 3 Mn at 2.11–2.20 Å
F ×4; neighbours 3 Mn at 2.12–2.21 Å
F ×4; neighbours 4 Mn at 2.12–2.36 Å
Volume 94.3 Å³ per formula unit, formation energy -2.997 eV/atom

---

### LiMnF3
Space group P-1 (No. 2), 70 atoms in the conventional cell
Cell: a = 6.724 Å, b = 7.989 Å, c = 15.436 Å, α = 87.38 °, β = 86.94 °, γ = 88.38 °
Li ×2; neighbours 4 F at 1.82–1.91 Å
Li ×2; neighbours 4 F at 1.81–1.86 Å
Li ×2; neighbours 4 F at 1.78–1.92 Å
Li ×2; neighbours 4 F at 1.80–2.03 Å
Li ×2; neighbours 4 F at 1.85–1.87 Å
Li ×2; neighbours 4 F at 1.81–1.86 Å
Li ×2; neighbours 4 F at 1.78–1.88 Å
Mn ×2; neighbours 6 F at 2.00–2.27 Å
Mn ×2; neighbours 6 F at 2.06–2.24 Å
Mn ×2; neighbours 6 F at 2.07–2.18 Å
Mn ×2; neighbours 6 F at 2.03–2.27 Å
Mn ×2; neighbours 6 F at 2.02–2.41 Å
Mn ×2; neighbours 7 F at 2.07–2.47 Å
Mn ×2; neighbours 6 F at 2.04–2.34 Å
F ×2; neighbours 1 Li at 1.82 Å, 2 Mn at 2.07–2.11 Å
F ×2; neighbours 1 Li at 1.86 Å, 3 Mn at 2.15–2.44 Å
F ×2; neighbours 1 Li at 1.92 Å, 3 Mn at 2.17–2.27 Å
F ×2; neighbours 1 Li at 1.86 Å, 2 Mn at 2.06–2.11 Å
F ×2; neighbours 1 Li at 1.95 Å, 3 Mn at 2.13–2.41 Å
F ×2; neighbours 1 Li at 1.83 Å, 2 Mn at 2.09 Å
F ×2; neighbours 1 Li at 1.86 Å, 2 Mn at 2.09–2.16 Å
F ×2; neighbours 1 Li at 1.88 Å, 2 Mn at 2.08 Å
F ×2; neighbours 1 Li at 1.85 Å, 3 Mn at 2.18–2.24 Å
F ×2; neighbours 1 Li at 1.86 Å, 2 Mn at 2.04–2.15 Å
F ×2; neighbours 1 Li at 1.82 Å, 2 Mn at 2.00–2.15 Å
F ×2; neighbours 2 Li at 1.87 Å, 2 Mn at 2.24–2.30 Å
F ×2; neighbours 2 Li at 1.85–2.03 Å, 2 Mn at 2.13–2.24 Å
F ×2; neighbours 2 Li at 1.82–1.84 Å, 1 Mn at 2.08 Å
F ×2; neighbours 2 Li at 1.81–1.86 Å, 1 Mn at 2.04 Å
F ×2; neighbours 1 Li at 1.84 Å, 3 Mn at 2.03–2.47 Å
F ×2; neighbours 2 Li at 1.84–1.91 Å, 2 Mn at 2.07–2.34 Å
F ×2; neighbours 1 Li at 1.81 Å, 2 Mn at 2.06 Å
F ×2; neighbours 1 Li at 1.85 Å, 2 Mn at 2.08–2.10 Å
F ×2; neighbours 2 Li at 1.78–1.88 Å, 1 Mn at 2.03 Å
F ×2; neighbours 2 Li at 1.78–1.80 Å, 1 Mn at 2.02 Å
Volume 59.1 Å³ per formula unit, formation energy -3.004 eV/atom

* * *

Li2MnF4
Space group C2 (No. 5), 28 atoms in the conventional cell
Cell: a = 9.085 Å, b = 5.300 Å, c = 6.024 Å, β = 91.12 °
Li ×4 at 0.6586 0.9775 0.1751; neighbours 5 F at 1.87–2.09 Å
Li ×2 at 0.5000 0.5152 0.5000; neighbours 6 F at 1.96–2.13 Å
Li ×2 at 0.5000 0.5291 0.0000; neighbours 6 F at 2.05–2.12 Å
Mn ×4 at 0.6588 0.0506 0.6873; neighbours 5 F at 2.01–2.16 Å
F ×4 at 0.7755 0.1356 0.9641; neighbours 3 Li at 1.87–2.12 Å, 1 Mn at 2.01 Å
F ×4 at 0.7768 0.9202 0.4280; neighbours 2 Li at 1.87–2.13 Å, 2 Mn at 2.03–2.16 Å
F ×4 at 0.5083 0.7709 0.7341; neighbours 3 Li at 1.96–2.05 Å, 1 Mn at 2.04 Å
F ×4 at 0.4707 0.2586 0.7513; neighbours 3 Li at 1.95–2.09 Å, 1 Mn at 2.08 Å
Volume 72.5 Å³ per formula unit, formation energy -3.019 eV/atom

---

LiMnF3
Space group Pccn (No. 56), 40 atoms in the conventional cell
Cell: a = 4.867 Å, b = 8.689 Å, c = 10.525 Å
Li ×8 at 0.0039 0.7806 0.1032; neighbours 6 F at 1.88–2.34 Å
Mn ×8 at 0.4973 0.9129 0.8625; neighbours 6 F at 2.08–2.14 Å
F ×8 at 0.7305 0.9097 0.6964; neighbours 2 Li at 1.88–2.34 Å, 2 Mn at 2.08–2.11 Å
F ×8 at 0.2980 0.9028 0.0428; neighbours 2 Li at 1.89–1.97 Å, 2 Mn at 2.13 Å
F ×4 at 0.2500 0.7500 0.7694; neighbours 2 Mn at 2.10 Å, 2 Li at 2.14 Å
F ×4 at 0.7500 0.7500 0.9596; neighbours 2 Li at 1.97 Å, 2 Mn at 2.14 Å
Volume 55.6 Å³ per formula unit, formation energy -3.053 eV/atom

---

Li3Mn5F15
Space group P4bm (No. 100), 46 atoms in the conventional cell
Cell: a = 12.756 Å, c = 3.879 Å
Li ×2 at 0.5000 0.5000 0.6081; neighbours 4 F at 1.87 Å
Li ×4 at 0.1625 0.6625 0.6034; neighbours 3 F at 1.84–1.88 Å
Mn ×2 at 0.0000 0.5000 0.6046; neighbours 6 F at 1.94–2.05 Å
Mn ×8 at 0.7129 0.5798 0.6051; neighbours 6 F at 1.94–2.09 Å
F ×2 at 0.0000 0.5000 0.1046; neighbours 2 Mn at 1.94 Å
F ×8 at 0.1596 0.5151 0.6046; neighbours 1 Li at 1.88 Å, 2 Mn at 2.03–2.05 Å
F ×8 at 0.3678 0.5625 0.6056; neighbours 1 Li at 1.87 Å, 2 Mn at 2.03–2.09 Å
F ×8 at 0.7157 0.5821 0.1052; neighbours 2 Mn at 1.94 Å
F ×4 at 0.7644 0.7356 0.6050; neighbours 1 Li at 1.84 Å, 2 Mn at 2.09 Å
Volume 315.6 Å³ per formula unit, formation energy -2.852 eV/atom

---

LiMnF5
Space group P2_12_12_1 (No. 19), 28 atoms in the conventional cell
Cell: a = 5.049 Å, b = 7.550 Å, c = 9.171 Å
Li ×4 at 0.8036 0.2648 0.1796; neighbours 4 F at 1.88–1.94 Å
Mn ×4 at 0.9691 0.9161 0.9852; neighbours 6 F at 1.75–1.90 Å
F ×4 at 0.7414 0.5296 0.5608; neighbours 1 Mn at 1.75 Å, 1 Li at 1.91 Å
F ×4 at 0.8014 0.1189 0.0061; neighbours 1 Mn at 1.76 Å, 1 Li at 1.94 Å
F ×4 at 0.8498 0.2009 0.5374; neighbours 2 Mn at 1.88–1.90 Å
F ×4 at 0.8766 0.8977 0.7987; neighbours 1 Mn at 1.78 Å, 1 Li at 1.88 Å
F ×4 at 0.0560 0.9133 0.1731; neighbours 1 Mn at 1.78 Å, 1 Li at 1.89 Å
Volume 87.4 Å³ per formula unit, formation energy -2.605 eV/atom